# PtN2Cl2O2 polymorphs (computed, ±5 kJ/mol)

a) P4_2/nmc, 127.4 Å³ per formula unit, relative energy 293.2 kJ/mol; a = 5.808 Å, c = 15.112 Å
   Pt: 2 O at 1.96 Å, 2 Cl at 2.26 Å
   N: 2 O at 1.53 Å
   Cl: 1 Pt at 2.26 Å
   O: 2 N at 1.53 Å, 1 Pt at 1.96 Å

b) P4_2/nmc, 121.5 Å³ per formula unit, relative energy 289.6 kJ/mol; a = 5.812 Å, c = 14.386 Å
   Pt: 2 O at 1.96 Å, 2 Cl at 2.26 Å
   N: 2 O at 1.53 Å
   Cl: 1 Pt at 2.26 Å
   O: 2 N at 1.53 Å, 1 Pt at 1.96 Å

c) P-1, 139.6 Å³ per formula unit, relative energy 0.0 kJ/mol; a = 6.386 Å, b = 8.761 Å, c = 10.456 Å, α = 91.3 °, β = 91.5 °, γ = 107.2 °
   Pt: 3 Cl at 2.20–2.50 Å, 1 Pt at 2.53 Å
   N: 2 O at 1.35 Å
   Cl: 1 to 2 Pt at 2.20–2.50 Å
   O: 2 N at 1.35 Å


# Mixtures of solids and their lowest-energy products at 0 K

PtCl2 + FeCl2: no products of lower energy found
Sc2Te3 + Tl: no products of lower energy found
MgCl2 + Mo: no products of lower energy found